Polymorphs of GdH3 (calculated, ±0.6 kcal/mol)

A) P6_3/mmc, 39.3 Å³ per formula unit, energy above the lowest 0.5 kcal/mol; a = 3.702 Å, c = 6.629 Å
   Gd (0.667, 0.333, 0.750): 11 H at 2.14–2.38 Å
   H (0.333, 0.667, 0.907): 4 Gd at 2.28–2.38 Å
   H (0.000, 0.000, 0.250): 3 Gd at 2.14 Å
B) P-3c1, 39.1 Å³ per formula unit, energy above the lowest 0.0 kcal/mol; a = 6.397 Å, c = 6.619 Å
   Gd (0.337, 0.000, 0.250): 11 H at 2.15–2.51 Å
   H (0.000, 0.000, 0.250): 3 Gd at 2.15 Å
   H (0.333, 0.667, 0.185): 3 Gd at 2.17 Å
   H (0.350, 0.322, 0.092): 4 Gd at 2.27–2.51 Å


Polymorphs of Gd2HfO5 (±7 meV/atom)

1) Pnma, 116.4 Å³ per formula unit, energy above the lowest 0 meV/atom; a = 10.686 Å, b = 3.765 Å, c = 11.573 Å
   Gd (0.624, 0.750, 0.773): 7 O at 2.31–2.42 Å
   Gd (0.631, 0.750, 0.438): 7 O at 2.34–2.42 Å
   Hf (0.665, 0.750, 0.110): 5 O at 1.94–2.03 Å
   O (0.501, 0.250, 0.395): 4 Gd at 2.37–2.39 Å
   O (0.489, 0.750, 0.151): 1 Hf at 1.94 Å, 2 Gd at 2.40 Å
   O (0.733, 0.750, 0.946): 1 Hf at 2.03 Å, 3 Gd at 2.31–2.38 Å
   O (0.737, 0.250, 0.108): 2 Hf at 2.03 Å, 2 Gd at 2.42 Å
   O (0.753, 0.250, 0.766): 1 Hf at 2.01 Å, 3 Gd at 2.34 Å

2) C2/c, 114.9 Å³ per formula unit, energy above the lowest 12 meV/atom; a = 11.990 Å, b = 5.496 Å, c = 7.640 Å, β = 114.1 °
   Gd (0.357, 0.012, 0.237): 6 O at 2.20–2.69 Å
   Hf (0.000, 0.000, 0.500): 6 O at 2.07–2.13 Å
   O (0.424, 0.823, 0.038): 1 Hf at 2.07 Å, 3 Gd at 2.24–2.69 Å
   O (0.329, 0.660, 0.358): 1 Hf at 2.09 Å, 2 Gd at 2.20–2.23 Å
   O (0.000, 0.828, 0.250): 2 Hf at 2.13 Å, 2 Gd at 2.41 Å

3) Cmcm, 127.2 Å³ per formula unit, energy above the lowest 13 meV/atom; a = 4.107 Å, b = 11.378 Å, c = 10.886 Å
   Gd (0.000, 0.139, 0.568): 6 O at 2.21–2.47 Å
   Hf (0.000, 0.175, 0.250): 6 O at 2.02–2.17 Å
   O (0.000, 0.049, 0.119): 1 Hf at 2.02 Å, 2 Gd at 2.21–2.28 Å
   O (0.000, 0.288, 0.410): 1 Hf at 2.17 Å, 3 Gd at 2.23–2.41 Å
   O (0.000, 0.269, 0.750): 2 Hf at 2.15 Å, 2 Gd at 2.47 Å


Crystal structure (±5 kJ/mol per atom)

MgGdHg2
Space group Fm-3m (No. 225), 16 atoms in the conventional cell
Cell: a = 7.106 Å
Gd ×4 at 0.0000 0.5000 0.0000
Mg ×4 at 0.0000 0.5000 0.5000
Hg ×8 at 0.7500 0.7500 0.2500
Volume 89.7 Å³ per formula unit, formation energy -223 kJ/mol
Same arrangement of atoms: NaCaAu2, YAu2Cd, PrErIn2, Li2CdIn


Polymorphs of GdInO3 (±7 meV/atom)

A) Pnma, 64.8 Å³ per formula unit, relative energy 19 meV/atom; a = 5.845 Å, b = 8.041 Å, c = 5.517 Å
   Gd (0.935, 0.750, 0.021): 8 O at 2.26–2.91 Å
   In (0.500, 0.500, 0.000): 6 O at 2.13–2.17 Å
   O (0.692, 0.569, 0.312): 2 In at 2.13–2.15 Å, 3 Gd at 2.28–2.91 Å
   O (0.061, 0.750, 0.635): 2 In at 2.17 Å, 2 Gd at 2.26–2.34 Å
B) P6_3cm, 70.9 Å³ per formula unit, relative energy 0 meV/atom; a = 6.327 Å, c = 12.267 Å
   Gd (0.333, 0.667, 0.461): 7 O at 2.34–2.56 Å
   Gd (0.000, 0.000, 0.498): 7 O at 2.30–2.45 Å
   In (0.666, 0.000, 0.227): 5 O at 2.08–2.14 Å
   O (0.694, 0.000, 0.397): 1 In at 2.09 Å, 3 Gd at 2.30–2.34 Å
   O (0.639, 0.000, 0.058): 1 In at 2.08 Å, 3 Gd at 2.35–2.40 Å
   O (0.000, 0.000, 0.198): 3 In at 2.14 Å, 1 Gd at 2.45 Å
   O (0.333, 0.667, 0.252): 3 In at 2.13 Å, 1 Gd at 2.56 Å